## Polymorphs of ZnFe4O8 (computed, machine-learned potential, ±8 kJ/mol)

1) Cm, 143.3 Å³ per formula unit, energy above the lowest 0.0 kJ/mol
   Zn: 5 O at 2.03–2.19 Å
   Fe: 6 O at 1.81–2.28 Å
   O: 3 Fe at 1.81–2.28 Å, 0 to 2 Zn at 2.03–2.19 Å

2) R-3m, 138.4 Å³ per formula unit, energy above the lowest 40.9 kJ/mol
   Zn: 6 O at 2.12 Å
   Fe: 6 O at 1.90–2.01 Å
   O: 3 Fe at 1.90–2.01 Å, 0 to 1 Zn at 2.12 Å

## Polymorphs of ZnFe4S8 (±2 kcal/mol)

A) R-3m, 226.0 Å³ per formula unit, energy above the lowest 0.0 kcal/mol; a = 6.602 Å, c = 17.962 Å
   Zn (0.000, 0.000, 0.500): 6 S at 2.48 Å
   Fe (0.167, 0.333, 0.333): 6 S at 2.30 Å
   Fe (0.333, 0.667, 0.667): 6 S at 2.38 Å
   S (0.839, 0.678, 0.408): 3 Fe at 2.30–2.38 Å, 1 Zn at 2.48 Å
   S (0.333, 0.667, 0.405): 3 Fe at 2.30 Å
B) R-3m, 223.6 Å³ per formula unit, energy above the lowest 5.7 kcal/mol; a = 6.779 Å, c = 16.853 Å
   Zn (0.333, 0.667, 0.667): 6 S at 2.43 Å
   Fe (0.000, 0.000, 0.500): 6 S at 2.40 Å
   Fe (0.667, 0.833, 0.333): 6 S at 2.32 Å
   S (0.841, 0.159, 0.411): 3 Fe at 2.32–2.40 Å, 1 Zn at 2.43 Å
   S (0.667, 0.333, 0.592): 3 Fe at 2.33 Å

## Polymorphs of ZnFeBiO5 (±5 kJ/mol)

a) Pbca, 98.5 Å³ per formula unit, energy above the lowest 29.9 kJ/mol; a = 5.096 Å, b = 15.397 Å, c = 10.040 Å
   Zn (0.953, 0.987, 0.355): 4 O at 1.96–2.03 Å
   Fe (0.364, 0.127, 0.338): 6 O at 1.96–2.09 Å
   Bi (0.735, 0.701, 0.869): 7 O at 2.09–2.36 Å
   O (0.053, 0.210, 0.291): 2 Fe at 2.06–2.09 Å, 2 Bi at 2.15–2.36 Å
   O (0.804, 0.586, 0.998): 1 Fe at 1.96 Å, 1 Zn at 1.98 Å, 1 Bi at 2.22 Å
   O (0.062, 0.632, 0.788): 1 Zn at 2.03 Å, 2 Bi at 2.09–2.13 Å
   O (0.156, 0.053, 0.218): 2 Fe at 1.96–1.98 Å, 2 Zn at 1.96–2.00 Å
   O (0.545, 0.296, 0.970): 1 Fe at 2.00 Å, 2 Bi at 2.10–2.16 Å

b) P2_1/c, 108.5 Å³ per formula unit, energy above the lowest 0.0 kJ/mol; a = 5.128 Å, b = 10.355 Å, c = 8.389 Å, β = 103.0 °
   Zn (0.016, 0.131, 0.146): 4 O at 1.95–1.99 Å
   Fe (0.601, 0.383, 0.924): 5 O at 1.91–2.10 Å
   Bi (0.540, 0.903, 0.158): 6 O at 2.05–2.12 Å
   O (0.384, 0.946, 0.361): 2 Fe at 1.91–2.10 Å, 1 Bi at 2.08 Å
   O (0.810, 0.040, 0.284): 1 Fe at 1.93 Å, 1 Zn at 1.97 Å, 1 Bi at 2.09 Å
   O (0.706, 0.778, 0.694): 1 Zn at 1.97 Å, 1 Fe at 1.99 Å, 1 Bi at 2.05 Å
   O (0.282, 0.450, 0.537): 1 Zn at 1.99 Å, 2 Bi at 2.10–2.12 Å
   O (0.233, 0.717, 0.532): 1 Fe at 1.91 Å, 1 Zn at 1.95 Å, 1 Bi at 2.10 Å

## Polymorphs of ZnFeO2 (±3 kJ/mol)

A) P-1, 51.2 Å³ per formula unit, relative energy 0.0 kJ/mol; a = 3.172 Å, b = 8.044 Å, c = 8.232 Å, α = 89.6 °, β = 78.9 °, γ = 83.7 °
   Zn (0.620, 0.931, 0.760): 4 O at 1.94–2.04 Å
   Zn (0.998, 0.268, 0.613): 4 O at 1.90–2.02 Å
   Fe (0.831, 0.755, 0.069): 4 O at 1.95–2.11 Å
   Fe (0.344, 0.611, 0.725): 4 O at 1.91–2.09 Å
   O (0.601, 0.244, 0.073): 3 Fe at 1.95–2.08 Å, 1 Zn at 2.04 Å
   O (0.580, 0.627, 0.275): 2 Fe at 1.91–2.05 Å, 2 Zn at 1.99–2.02 Å
   O (0.917, 0.929, 0.247): 3 Zn at 1.94–1.98 Å, 1 Fe at 2.11 Å
   O (0.888, 0.728, 0.623): 2 Zn at 1.90–2.01 Å, 2 Fe at 1.96–2.09 Å
B) C2/m, 42.3 Å³ per formula unit, relative energy 31.1 kJ/mol; a = 15.179 Å, b = 2.950 Å, c = 9.691 Å, β = 128.8 °
   Zn (0.182, 0.500, 0.697): 5 O at 2.07–2.14 Å
   Zn (0.990, 0.000, 0.615): 4 O at 2.06–2.30 Å, 1 Zn at 2.43 Å
   Fe (0.863, 0.500, 0.034): 6 O at 1.94–2.25 Å
   Fe (0.848, 0.000, 0.683): 6 O at 2.01–2.28 Å
   O (0.644, 0.500, 0.102): 3 Fe at 1.94–2.01 Å, 1 Zn at 2.09 Å
   O (0.022, 0.500, 0.249): 3 Fe at 1.97–2.20 Å, 2 Zn at 2.06 Å
   O (0.827, 0.000, 0.152): 3 Fe at 2.13–2.25 Å, 3 Zn at 2.14–2.22 Å
   O (0.204, 0.000, 0.571): 3 Fe at 2.05–2.28 Å, 3 Zn at 2.07–2.30 Å
C) P-1, 51.2 Å³ per formula unit, relative energy 0.6 kJ/mol; a = 3.167 Å, b = 8.094 Å, c = 8.134 Å, α = 88.2 °, β = 79.8 °, γ = 86.2 °
   Zn (0.803, 0.761, 0.569): 4 O at 1.94–2.04 Å
   Zn (0.387, 0.612, 0.231): 4 O at 1.90–2.02 Å
   Fe (0.360, 0.069, 0.743): 4 O at 1.95–2.10 Å
   Fe (0.048, 0.726, 0.889): 4 O at 1.91–2.08 Å
   O (0.115, 0.072, 0.258): 3 Fe at 1.95–2.08 Å, 1 Zn at 2.04 Å
   O (0.081, 0.275, 0.873): 2 Fe at 1.91–2.06 Å, 2 Zn at 1.99–2.02 Å
   O (0.633, 0.249, 0.572): 3 Zn at 1.94–1.97 Å, 1 Fe at 2.10 Å
   O (0.593, 0.624, 0.773): 2 Zn at 1.90–2.01 Å, 2 Fe at 1.96–2.08 Å

## Polymorphs of ZnFePO5 (±1.2 kcal/mol)

a) P1, 90.9 Å³ per formula unit, relative energy 6.7 kcal/mol; a = 5.414 Å, b = 5.425 Å, c = 7.008 Å, α = 108.1 °, β = 108.1 °, γ = 95.4 °
   Zn: 4 O at 1.86–2.23 Å
   Fe: 6 O at 1.87–2.11 Å
   P: 4 O at 1.52–1.55 Å
   O: 0 to 1 P at 1.52–1.55 Å, 1 to 2 Fe at 1.87–2.11 Å, 0 to 1 Zn at 1.86–2.23 Å

b) P2_1/c, 85.9 Å³ per formula unit, relative energy 0.0 kcal/mol; a = 9.622 Å, b = 12.647 Å, c = 11.858 Å, β = 107.8 °
   Zn: 5 O at 1.93–2.14 Å
   Fe: 6 O at 1.85–2.40 Å
   P: 4 O at 1.52–1.55 Å
   O: 0 to 1 P at 1.52–1.55 Å, 0 to 2 Zn at 1.93–2.14 Å, 0 to 2 Fe at 1.85–2.40 Å

## Polymorphs of ZnFeSi2O6 (±6 kJ/mol)

1) Pbca, 106.3 Å³ per formula unit, energy above the lowest 1.8 kJ/mol; a = 5.196 Å, b = 18.276 Å, c = 8.957 Å
   Zn: 6 O at 2.02–2.20 Å
   Fe: 6 O at 1.98–2.49 Å
   Si: 4 O at 1.60–1.67 Å
   O: 1 to 2 Si at 1.60–1.67 Å, 1 Fe at 1.98–2.49 Å, 0 to 2 Zn at 2.02–2.20 Å
2) C2/c, 111.1 Å³ per formula unit, energy above the lowest 0.0 kJ/mol; a = 9.720 Å, b = 9.269 Å, c = 5.280 Å, β = 111.0 °
   Zn: 4 O at 1.92–2.03 Å
   Fe: 6 O at 2.03–2.28 Å
   Si: 4 O at 1.60–1.63 Å
   O: 1 to 2 Si at 1.60–1.63 Å, 0 to 1 Zn at 1.92–2.03 Å, 0 to 2 Fe at 2.03–2.28 Å